Relaxed crystal structures (computed, machine-learned potential, ±0.03 eV/atom)

### Ni7P6O24
Space group P-1 (No. 2), 37 atoms in the conventional cell
Cell: a = 6.147 Å, b = 7.828 Å, c = 8.931 Å, α = 102.32 °, β = 108.42 °, γ = 101.77 °
Ni ×2 at 0.9492 0.2708 0.4723
Ni ×2 at 0.7379 0.2019 0.7304
Ni ×2 at 0.3729 0.4537 0.1059
Ni ×1 at 0.0000 0.0000 0.0000
P ×2 at 0.8977 0.3913 0.1578
P ×2 at 0.7618 0.8538 0.2264
P ×2 at 0.3950 0.2363 0.3699
O ×2 at 0.8604 0.2040 0.0551
O ×2 at 0.9171 0.4230 0.3374
O ×2 at 0.7814 0.0506 0.2889
O ×2 at 0.9822 0.8059 0.3365
O ×2 at 0.7731 0.8078 0.0513
O ×2 at 0.6838 0.4675 0.0816
O ×2 at 0.8794 0.4736 0.8425
O ×2 at 0.6414 0.2439 0.4992
O ×2 at 0.7477 0.7175 0.5224
O ×2 at 0.5292 0.7332 0.2221
O ×2 at 0.4551 0.3850 0.2919
O ×2 at 0.2715 0.0482 0.2406
Volume 380.9 Å³ per formula unit, formation energy -1.868 eV/atom

### Ni3P3O13
Space group P-1 (No. 2), 38 atoms in the conventional cell
Cell: a = 5.935 Å, b = 7.109 Å, c = 10.046 Å, α = 100.62 °, β = 90.99 °, γ = 90.03 °
Ni ×2 at 0.2623 0.3729 0.1978
Ni ×2 at 0.2525 0.7670 0.4476
Ni ×1 at 0.5000 0.0000 0.0000
Ni ×1 at 0.0000 0.0000 0.0000
P ×2 at 0.2437 0.2062 0.4705
P ×2 at 0.2466 0.7364 0.7676
P ×2 at 0.7482 0.3069 0.8863
O ×2 at 0.7440 0.3545 0.7410
O ×2 at 0.5595 0.7843 0.4274
O ×2 at 0.2677 0.8109 0.6389
O ×2 at 0.5332 0.2021 0.9110
O ×2 at 0.6998 0.6524 0.6236
O ×2 at 0.7431 0.8834 0.8869
O ×2 at 0.0361 0.7962 0.0862
O ×2 at 0.1943 0.0073 0.3914
O ×2 at 0.0429 0.6217 0.7900
O ×2 at 0.5660 0.3883 0.1897
O ×2 at 0.7530 0.5195 0.9592
O ×2 at 0.9550 0.7049 0.4421
O ×2 at 0.7531 0.0735 0.1146
Volume 208.3 Å³ per formula unit, formation energy -1.575 eV/atom